# Crystal structures (computed, machine-learned potential, ±3 kJ/mol per atom)

Na3VB6O13
Space group P2_12_12_1 (No. 19), 92 atoms in the conventional cell
Cell: a = 7.669 Å, b = 10.123 Å, c = 12.430 Å
Na ×4 at 0.2244 0.2931 0.2353
Na ×4 at 0.2656 0.2768 0.7378
Na ×4 at 0.6323 0.4972 0.5238
V ×4 at 0.5485 0.5140 0.2450
B ×4 at 0.5339 0.1292 0.5743
B ×4 at 0.9040 0.5013 0.2765
B ×4 at 0.5336 0.8705 0.5757
B ×4 at 0.3053 0.7260 0.4929
B ×4 at 0.7285 0.9984 0.4414
B ×4 at 0.8025 0.2261 0.5063
O ×4 at 0.6728 0.8782 0.9371
O ×4 at 0.3977 0.1608 0.4985
O ×4 at 0.6108 0.3430 0.9951
O ×4 at 0.0306 0.1178 0.1863
O ×4 at 0.8482 0.8858 0.4501
O ×4 at 0.1131 0.5003 0.4600
O ×4 at 0.8333 0.2288 0.0759
O ×4 at 0.3705 0.4808 0.1574
O ×4 at 0.7231 0.4988 0.6990
O ×4 at 0.5381 0.6158 0.8171
O ×4 at 0.0439 0.0901 0.6537
O ×4 at 0.0250 0.8375 0.7038
O ×4 at 0.3294 0.7262 0.9201
Volume 241.3 Å³ per formula unit, formation energy -5822 kJ/mol

Na3VB2O6
Space group P2_1/c (No. 14), 48 atoms in the conventional cell
Cell: a = 5.502 Å, b = 9.020 Å, c = 11.180 Å, β = 115.37 °
Na ×4 at 0.4802 0.9349 0.6155
Na ×4 at 0.4568 0.6200 0.6248
Na ×4 at 0.9680 0.9487 0.1301
V ×4 at 0.0365 0.2822 0.1220
B ×4 at 0.4663 0.2974 0.6180
B ×4 at 0.9622 0.6367 0.1349
O ×4 at 0.8890 0.3007 0.9246
O ×4 at 0.3162 0.6632 0.4036
O ×4 at 0.7427 0.8965 0.8984
O ×4 at 0.1674 0.2323 0.3124
O ×4 at 0.0831 0.9871 0.3616
O ×4 at 0.5837 0.6590 0.8466
Volume 125.3 Å³ per formula unit, formation energy -2843 kJ/mol


# Crystal structures (±0.05 eV/atom)

Na3BP2
Space group P2_1/c (No. 14), 24 atoms in the conventional cell
Cell: a = 6.918 Å, b = 9.210 Å, c = 9.097 Å, β = 111.06 °
Na ×4 at 0.7368 0.2840 0.8182; neighbours 4 P at 2.79–2.86 Å, 7 Na at 3.39–3.95 Å
Na ×4 at 0.2419 0.0669 0.9762; neighbours 2 B at 2.81–3.08 Å, 4 P at 2.96–3.11 Å, 9 Na at 3.65–3.95 Å
Na ×4 at 0.7782 0.9757 0.6100; neighbours 4 P at 2.91–3.14 Å, 1 B at 2.98 Å, 7 Na at 3.39–3.84 Å
B ×4 at 0.2261 0.1717 0.6823; neighbours 2 P at 1.77 Å, 3 Na at 2.81–3.08 Å
P ×4 at 0.4477 0.4418 0.2318; neighbours 1 B at 1.77 Å, 6 Na at 2.79–3.04 Å
P ×4 at 0.9974 0.2781 0.6359; neighbours 1 B at 1.78 Å, 6 Na at 2.86–3.14 Å
Volume 135.2 Å³ per formula unit, formation energy -0.428 eV/atom

NaBS2
Space group R-3c (No. 167), 72 atoms in the conventional cell
Cell: a = 15.036 Å, c = 7.340 Å
Na ×18 at 0.3333 0.1286 0.9167; neighbours 7 S at 2.93–3.40 Å
B ×18 at 0.1182 0.0000 0.2500; neighbours 3 S at 1.77–1.82 Å
S ×18 at 0.5426 0.3333 0.5833; neighbours 2 B at 1.82 Å, 2 Na at 3.01 Å
S ×18 at 0.3333 0.4310 0.4167; neighbours 1 B at 1.77 Å, 5 Na at 2.93–3.40 Å
Volume 79.8 Å³ per formula unit, formation energy -0.927 eV/atom

Na6B18Se17
Space group Cc (No. 9), 164 atoms in the conventional cell
Cell: a = 17.952 Å, b = 16.375 Å, c = 11.198 Å, β = 91.16 °
Na ×4 at 0.7562 0.6110 0.9515; neighbours 6 Se at 2.90–3.61 Å
Na ×4 at 0.2439 0.6096 0.5478; neighbours 6 Se at 2.90–3.62 Å
Na ×4 at 0.4958 0.5034 0.0035; neighbours 7 Se at 2.90–3.68 Å
Na ×4 at 0.9789 0.7176 0.9255; neighbours 5 Se at 2.89–3.33 Å
Na ×4 at 0.0278 0.7128 0.5764; neighbours 5 Se at 2.87–3.46 Å
Na ×4 at 0.9719 0.5605 0.2784; neighbours 5 Se at 2.82–3.57 Å
B ×4 at 0.8142 0.3060 0.0737; neighbours 5 B at 1.76–1.78 Å, 1 Se at 2.00 Å
B ×4 at 0.1851 0.3073 0.4268; neighbours 5 B at 1.76–1.78 Å, 1 Se at 1.99 Å
B ×4 at 0.2495 0.7444 0.1500; neighbours 5 B at 1.75–1.78 Å, 1 Se at 1.98 Å
B ×4 at 0.7501 0.7458 0.3505; neighbours 5 B at 1.76–1.77 Å, 1 Se at 1.98 Å
B ×4 at 0.7715 0.3403 0.9400; neighbours 5 B at 1.76–1.78 Å, 1 Se at 1.99 Å
B ×4 at 0.2278 0.3422 0.5603; neighbours 5 B at 1.76–1.78 Å, 1 Se at 1.99 Å
B ×4 at 0.8539 0.1671 0.3240; neighbours 3 Se at 1.91–1.97 Å
B ×4 at 0.1463 0.1672 0.1770; neighbours 3 Se at 1.91–1.98 Å
B ×4 at 0.8203 0.1976 0.0687; neighbours 5 B at 1.75–1.78 Å, 1 Se at 2.00 Å
B ×4 at 0.1792 0.1990 0.4321; neighbours 5 B at 1.76–1.78 Å, 1 Se at 2.00 Å
B ×4 at 0.7186 0.3327 0.0714; neighbours 5 B at 1.75–1.78 Å, 1 Se at 1.99 Å
B ×4 at 0.2810 0.3340 0.4293; neighbours 5 B at 1.75–1.78 Å, 1 Se at 1.99 Å
B ×4 at 0.0810 0.8613 0.1905; neighbours 3 Se at 1.94–1.97 Å
B ×4 at 0.9191 0.8621 0.3094; neighbours 3 Se at 1.94–1.96 Å
B ×4 at 0.1663 0.7424 0.0636; neighbours 5 B at 1.75–1.78 Å, 1 Se at 2.00 Å
B ×4 at 0.8332 0.7438 0.4374; neighbours 5 B at 1.75–1.77 Å, 1 Se at 1.99 Å
B ×4 at 0.8724 0.4715 0.0245; neighbours 3 Se at 1.90–1.99 Å
B ×4 at 0.1272 0.4728 0.4728; neighbours 3 Se at 1.90–1.99 Å
Se ×4 at 0.8878 0.3841 0.1457; neighbours 2 B at 1.99 Å, 2 Na at 3.08–3.57 Å
Se ×4 at 0.1126 0.3848 0.3516; neighbours 2 B at 1.99 Å, 1 Na at 3.05 Å
Se ×4 at 0.9131 0.5776 0.0440; neighbours 1 B at 1.90 Å, 3 Na at 2.82–3.03 Å
Se ×4 at 0.0908 0.5803 0.4443; neighbours 1 B at 1.90 Å, 3 Na at 2.82–3.00 Å
Se ×4 at 0.8964 0.1350 0.4744; neighbours 1 B at 1.91 Å, 3 Na at 2.89 Å
Se ×4 at 0.1039 0.1345 0.0268; neighbours 1 B at 1.91 Å, 3 Na at 2.90 Å
Se ×4 at 0.6709 0.4232 0.1611; neighbours 2 B at 1.94–1.99 Å, 1 Na at 3.61 Å
Se ×4 at 0.3293 0.4240 0.3391; neighbours 2 B at 1.94–1.99 Å, 2 Na at 3.62–3.68 Å
Se ×4 at 0.0699 0.7468 0.1489; neighbours 2 B at 1.94–2.00 Å, 1 Na at 3.00 Å
Se ×4 at 0.9304 0.7482 0.3552; neighbours 2 B at 1.94–1.99 Å, 2 Na at 3.06–3.28 Å
Se ×4 at 0.0004 0.9305 0.2506; neighbours 2 B at 1.96 Å, 2 Na at 3.01–3.03 Å
Se ×4 at 0.8995 0.1439 0.1686; neighbours 2 B at 1.97–2.00 Å, 2 Na at 3.44–3.46 Å
Se ×4 at 0.1007 0.1439 0.3323; neighbours 2 B at 1.97–2.00 Å, 2 Na at 3.33–3.63 Å
Se ×4 at 0.2603 0.7302 0.3254; neighbours 2 B at 1.97 Å, 2 Na at 2.96–3.20 Å
Se ×4 at 0.7398 0.7308 0.1752; neighbours 2 B at 1.98 Å, 2 Na at 2.98–3.20 Å
Se ×4 at 0.8092 0.4470 0.8820; neighbours 2 B at 1.98 Å, 2 Na at 2.96–3.17 Å
Se ×4 at 0.1885 0.4487 0.6166; neighbours 2 B at 1.97–1.99 Å, 1 Na at 2.92 Å
Volume 822.8 Å³ per formula unit, formation energy -0.543 eV/atom

Na4B9Se9
Space group P2_1/c (No. 14), 88 atoms in the conventional cell
Cell: a = 10.923 Å, b = 16.165 Å, c = 11.407 Å, β = 117.67 °
Na ×4 at 0.8113 0.5744 0.7910; neighbours 7 Se at 2.78–3.49 Å
Na ×4 at 0.5323 0.3391 0.5642; neighbours 5 Se at 2.94–3.26 Å
Na ×4 at 0.0626 0.7577 0.7588; neighbours 7 Se at 2.97–3.55 Å
Na ×4 at 0.0304 0.3791 0.5448; neighbours 5 Se at 2.84–3.03 Å
B ×4 at 0.4989 0.5111 0.1473; neighbours 5 B at 1.75–1.79 Å, 1 Se at 2.01 Å
B ×4 at 0.1719 0.8635 0.5084; neighbours 3 Se at 1.91–1.98 Å
B ×4 at 0.6167 0.5668 0.1083; neighbours 5 B at 1.76–1.79 Å, 1 Se at 1.99 Å
B ×4 at 0.7192 0.7262 0.0562; neighbours 3 Se at 1.91–1.97 Å
B ×4 at 0.5370 0.5846 0.9370; neighbours 5 B at 1.76–1.78 Å, 1 Se at 1.99 Å
B ×4 at 0.6563 0.5019 0.0045; neighbours 5 B at 1.76–1.79 Å, 1 Se at 1.99 Å
B ×4 at 0.3685 0.5417 0.8670; neighbours 5 B at 1.75–1.78 Å, 1 Se at 1.98 Å
B ×4 at 0.4388 0.5902 0.0250; neighbours 5 B at 1.76–1.78 Å, 1 Se at 1.99 Å
B ×4 at 0.3024 0.5545 0.5835; neighbours 3 Se at 1.92–1.98 Å
Se ×4 at 0.2055 0.5775 0.3968; neighbours 1 B at 1.92 Å, 4 Na at 3.00–3.21 Å
Se ×4 at 0.0134 0.6973 0.9881; neighbours 1 B at 1.91 Å, 4 Na at 2.97–3.06 Å
Se ×4 at 0.5189 0.5056 0.3312; neighbours 2 B at 1.98–2.01 Å, 2 Na at 2.94–3.46 Å
Se ×4 at 0.7966 0.6652 0.5783; neighbours 1 B at 1.91 Å, 4 Na at 2.78–3.18 Å
Se ×4 at 0.3482 0.6910 0.0487; neighbours 2 B at 1.97–1.99 Å, 2 Na at 3.26–3.50 Å
Se ×4 at 0.5939 0.6862 0.8770; neighbours 2 B at 1.97–1.99 Å, 2 Na at 3.05–3.47 Å
Se ×4 at 0.2234 0.5891 0.6995; neighbours 2 B at 1.97–1.98 Å, 2 Na at 2.92–3.48 Å
Se ×4 at 0.7401 0.6600 0.2087; neighbours 2 B at 1.96–1.99 Å, 2 Na at 2.84–3.55 Å
Se ×4 at 0.1563 0.5155 0.9804; neighbours 2 B at 1.98–1.99 Å, 2 Na at 2.86–3.49 Å
Volume 445.9 Å³ per formula unit, formation energy -0.598 eV/atom

NbB2
Space group P6/mmm (No. 191), 3 atoms in the conventional cell
Cell: a = 3.092 Å, c = 3.319 Å
Nb ×1 at 0.0000 0.0000 0.0000; neighbours 12 B at 2.44 Å, 8 Nb at 3.09–3.32 Å
B ×2 at 0.3333 0.6667 0.5000; neighbours 3 B at 1.79 Å, 6 Nb at 2.44 Å
Volume 27.5 Å³ per formula unit, formation energy -0.765 eV/atom
Same arrangement of atoms: ZrB2, SrGa2, TiB2, EuSi2

Nb3B4
Space group Immm (No. 71), 14 atoms in the conventional cell
Cell: a = 3.131 Å, b = 3.297 Å, c = 14.038 Å
Nb ×4 at 0.5000 0.0000 0.1853; neighbours 7 B at 2.37–2.55 Å, 10 Nb at 2.91–3.30 Å
Nb ×2 at 0.0000 0.0000 0.0000; neighbours 12 B at 2.45–2.49 Å, 8 Nb at 3.04–3.30 Å
B ×4 at 0.0000 0.0000 0.4358; neighbours 3 B at 1.80–1.84 Å, 6 Nb at 2.37–2.45 Å
B ×4 at 0.5000 0.0000 0.3672; neighbours 2 B at 1.84 Å, 7 Nb at 2.39–2.55 Å
Volume 72.4 Å³ per formula unit, formation energy -0.838 eV/atom